Relaxed crystal structure (calculated, ±3 kJ/mol per atom)

### MgTi3S6
Space group Cm (No. 8), 20 atoms in the conventional cell
Cell: a = 5.978 Å, b = 3.451 Å, c = 17.517 Å, β = 96.48 °
Mg ×2 at 0.4828 0.0000 0.8303; neighbours 6 S at 2.52 Å
Ti ×2 at 0.3764 0.5000 0.0125; neighbours 6 S at 2.39–2.57 Å
Ti ×2 at 0.4868 0.5000 0.3303; neighbours 6 S at 2.43 Å
Ti ×2 at 0.0893 0.0000 0.6482; neighbours 6 S at 2.39–2.57 Å
S ×2 at 0.0684 0.5000 0.0886; neighbours 3 Ti at 2.39 Å
S ×2 at 0.1797 0.5000 0.4104; neighbours 3 Ti at 2.43 Å
S ×2 at 0.2867 0.5000 0.7413; neighbours 3 Mg at 2.52 Å, 3 Ti at 2.57 Å
S ×2 at 0.2934 0.0000 0.2504; neighbours 3 Ti at 2.43 Å
S ×2 at 0.3974 0.0000 0.5721; neighbours 3 Ti at 2.39 Å
S ×2 at 0.1789 0.0000 0.9194; neighbours 3 Mg at 2.52 Å, 3 Ti at 2.57 Å
Volume 179.5 Å³ per formula unit, formation energy −1408 kJ/mol


Relaxed crystal structure (±0.03 eV/atom)

MgTi2S4
Space group P2/m (No. 10), 7 atoms in the conventional cell
Cell: a = 5.909 Å, b = 3.420 Å, c = 6.077 Å, β = 91.52 °
Mg ×1 at 0.0000 0.0000 0.5000
Ti ×1 at 0.5000 0.0000 0.5000
Ti ×1 at 0.0000 0.5000 0.0000
S ×2 at 0.7598 0.0000 0.8286
S ×2 at 0.7337 0.5000 0.3195
Volume 122.8 Å³ per formula unit, formation energy -1.489 eV/atom